# Crystal structures (calculated, from a machine-learned potential, ±0.05 eV per atom)

LiSb3P6O20
Space group P2_1 (No. 4), 60 atoms in the conventional cell
Cell: a = 8.184 Å, b = 12.867 Å, c = 8.408 Å, β = 108.05 °
Li ×2 at 0.5062 0.5151 0.3852; neighbours 3 O at 1.88–1.99 Å
Sb ×2 at 0.1258 0.0043 0.1050; neighbours 4 O at 2.01–2.30 Å
Sb ×2 at 0.7207 0.7559 0.2967; neighbours 5 O at 2.00–2.45 Å
Sb ×2 at 0.7543 0.2503 0.2582; neighbours 5 O at 2.03–2.22 Å
P ×2 at 0.1501 0.6370 0.3584; neighbours 4 O at 1.47–1.61 Å
P ×2 at 0.3462 0.3542 0.1000; neighbours 4 O at 1.47–1.61 Å
P ×2 at 0.2992 0.7884 0.1768; neighbours 4 O at 1.48–1.58 Å
P ×2 at 0.1746 0.2226 0.2820; neighbours 4 O at 1.50–1.58 Å
P ×2 at 0.7765 0.9863 0.2040; neighbours 4 O at 1.50–1.63 Å
P ×2 at 0.1852 0.0094 0.7534; neighbours 4 O at 1.51–1.63 Å
O ×2 at 0.1856 0.3056 0.1468; neighbours 2 P at 1.58–1.61 Å
O ×2 at 0.1582 0.7169 0.2137; neighbours 2 P at 1.58–1.61 Å
O ×2 at 0.2510 0.4471 0.9865; neighbours 2 P at 1.58–1.63 Å
O ×2 at 0.9866 0.5753 0.2521; neighbours 2 P at 1.57–1.63 Å
O ×2 at 0.2593 0.1205 0.2485; neighbours 1 P at 1.55 Å, 1 Sb at 2.02 Å
O ×2 at 0.2846 0.8977 0.2486; neighbours 1 P at 1.55 Å, 1 Sb at 2.01 Å
O ×2 at 0.9016 0.2005 0.5151; neighbours 1 P at 1.50 Å, 1 Sb at 2.22 Å
O ×2 at 0.5989 0.7759 0.0044; neighbours 1 P at 1.49 Å, 1 Sb at 2.36 Å
O ×2 at 0.4706 0.7386 0.2704; neighbours 1 P at 1.52 Å, 1 Sb at 2.00 Å
O ×2 at 0.2690 0.2656 0.4516; neighbours 1 P at 1.50 Å, 1 Sb at 2.10 Å
O ×2 at 0.7490 0.2951 0.0080; neighbours 1 P at 1.48 Å, 1 Sb at 2.17 Å
O ×2 at 0.0145 0.7027 0.7575; neighbours 1 P at 1.50 Å, 1 Sb at 2.03 Å
O ×2 at 0.3056 0.5729 0.4124; neighbours 1 P at 1.47 Å, 1 Li at 1.88 Å
O ×2 at 0.4741 0.3941 0.2527; neighbours 1 P at 1.47 Å, 1 Li at 1.88 Å
O ×2 at 0.1198 0.9034 0.6880; neighbours 1 P at 1.51 Å, 1 Sb at 2.20 Å
O ×2 at 0.6970 0.0921 0.1818; neighbours 1 P at 1.50 Å, 1 Sb at 2.14 Å
O ×2 at 0.0317 0.4791 0.7147; neighbours 1 P at 1.51 Å, 1 Sb at 2.30 Å
O ×2 at 0.7196 0.5134 0.0578; neighbours 1 P at 1.54 Å, 1 Sb at 2.14 Å
O ×2 at 0.2818 0.0679 0.6551; neighbours 1 P at 1.51 Å, 1 Li at 1.99 Å, 1 Sb at 2.45 Å
O ×2 at 0.6762 0.9124 0.2822; neighbours 1 P at 1.53 Å, 1 Sb at 2.04 Å
Volume 420.9 Å³ per formula unit, formation energy -65.83 eV per formula unit

Rb2KTmCl6
Space group Fm-3m (No. 225), 40 atoms in the conventional cell
Cell: a = 10.951 Å
K ×4 at 0.0000 0.5000 0.0000; neighbours 6 Cl at 2.90 Å
Rb ×8 at 0.2500 0.2500 0.7500; neighbours 12 Cl at 3.88 Å
Tm ×4 at 0.5000 0.5000 0.0000; neighbours 6 Cl at 2.58 Å
Cl ×24 at 0.7351 0.5000 0.0000; neighbours 1 Tm at 2.58 Å, 1 K at 2.90 Å, 4 Rb at 3.88 Å
Volume 328.3 Å³ per formula unit, formation energy -24.22 eV per formula unit
Same arrangement of atoms: Rb2CuBiBr6, Ba2FeMoO6, Sr2CaMoO6, SmEu2TaO6

Sr3OsN3
Space group P6_3/m (No. 176), 14 atoms in the conventional cell
Cell: a = 7.732 Å, c = 5.278 Å
Sr ×6 at 0.9048 0.6419 0.2500; neighbours 5 N at 2.67–2.87 Å
Os ×2 at 0.6667 0.3333 0.7500; neighbours 3 N at 1.86 Å
N ×6 at 0.8945 0.5856 0.7500; neighbours 1 Os at 1.86 Å, 5 Sr at 2.67–2.87 Å
Volume 136.6 Å³ per formula unit, formation energy -3.75 eV per formula unit
Same arrangement of atoms: Sr3FeN3, Sr3MnN3, Sr3RuN3, Ba3GaN3

HoGa3
Space group P6_3/mmc (No. 194), 24 atoms in the conventional cell
Cell: a = 6.035 Å, c = 14.085 Å
Ho ×4 at 0.6667 0.3333 0.9094; neighbours 12 Ga at 2.97–3.02 Å, 7 Ho at 4.15–4.49 Å
Ho ×2 at 0.0000 0.0000 0.7500; neighbours 12 Ga at 2.95–3.02 Å, 6 Ho at 4.15 Å
Ga ×6 at 0.5191 0.0383 0.2500; neighbours 6 Ga at 2.67–2.88 Å, 4 Ho at 2.97–3.02 Å
Ga ×12 at 0.8321 0.1679 0.4182; neighbours 8 Ga at 2.88–3.04 Å, 4 Ho at 2.95–3.02 Å
Volume 74.0 Å³ per formula unit, formation energy -2.49 eV per formula unit